# Relaxed crystal structures (computed, from a machine-learned potential, ±0.03 eV/atom)

### Li5V3P8O29
Space group P1 (No. 1), 90 atoms in the conventional cell
Cell: a = 9.556 Å, b = 9.556 Å, c = 13.888 Å, α = 89.22 °, β = 88.63 °, γ = 60.07 °
Li: neighbours 4 to 5 O at 1.85–2.45 Å
V: neighbours 6 O at 1.74–2.04 Å
P: neighbours 4 O at 1.46–1.62 Å
O: neighbours 1 to 2 P at 1.46–1.62 Å, 0 to 2 Li at 1.85–2.45 Å, 0 to 1 V at 1.74–2.04 Å
Volume 549.4 Å³ per formula unit, formation energy -2.475 eV/atom

### Li4V3P8O29
Space group P1 (No. 1), 88 atoms in the conventional cell
Cell: a = 9.542 Å, b = 9.578 Å, c = 13.891 Å, α = 86.58 °, β = 86.60 °, γ = 60.52 °
Li: neighbours 4 O at 1.81–2.26 Å
V: neighbours 6 O at 1.71–2.06 Å
P: neighbours 4 O at 1.46–1.66 Å
O: neighbours 1 to 2 P at 1.46–1.66 Å, 0 to 2 Li at 1.81–2.26 Å, 0 to 1 V at 1.71–2.06 Å
Volume 551.3 Å³ per formula unit, formation energy -2.412 eV/atom

### LiVP4O12
Space group C2/m (No. 12), 72 atoms in the conventional cell
Cell: a = 16.219 Å, b = 11.426 Å, c = 4.818 Å, β = 103.65 °
Li ×4 at 0.2500 0.2500 0.0000; neighbours 6 O at 1.99–2.19 Å
V ×4 at 0.3243 0.0000 0.2581; neighbours 6 O at 2.01–2.05 Å
P ×8 at 0.5902 0.8402 0.1919; neighbours 4 O at 1.48–1.58 Å
P ×8 at 0.8429 0.1217 0.5795; neighbours 4 O at 1.46–1.60 Å
O ×4 at 0.5000 0.1326 0.0000; neighbours 2 P at 1.57 Å
O ×8 at 0.8335 0.8442 0.2816; neighbours 1 P at 1.46 Å, 1 Li at 1.99 Å
O ×8 at 0.3453 0.8806 0.9634; neighbours 1 P at 1.50 Å, 1 V at 2.05 Å, 1 Li at 2.19 Å
O ×8 at 0.5961 0.8898 0.4801; neighbours 1 P at 1.48 Å, 1 V at 2.02 Å
O ×8 at 0.5903 0.7023 0.2064; neighbours 2 P at 1.58–1.60 Å
O ×4 at 0.8906 0.0000 0.6531; neighbours 2 P at 1.59 Å
O ×8 at 0.2366 0.8820 0.3070; neighbours 1 P at 1.51 Å, 1 V at 2.01 Å, 1 Li at 2.16 Å
Volume 216.9 Å³ per formula unit, formation energy -2.450 eV/atom

### Li3V3P8O29
Space group P1 (No. 1), 86 atoms in the conventional cell
Cell: a = 9.495 Å, b = 9.495 Å, c = 14.211 Å, α = 88.71 °, β = 88.73 °, γ = 60.53 °
Li: neighbours 4 O at 1.85–2.40 Å
V: neighbours 6 O at 1.77–2.05 Å
P: neighbours 4 O at 1.45–1.60 Å
O: neighbours 1 to 2 P at 1.45–1.60 Å, 0 to 2 Li at 1.85–2.40 Å, 0 to 1 V at 1.77–2.05 Å
Volume 557.5 Å³ per formula unit, formation energy -2.359 eV/atom

### LiVP4O12
Space group C2/c (No. 15), 72 atoms in the conventional cell
Cell: a = 11.752 Å, b = 8.156 Å, c = 9.839 Å, β = 119.51 °
Li ×4 at 0.2500 0.7500 0.5000; neighbours 6 O at 1.94–2.18 Å
V ×4 at 0.0000 0.5583 0.2500; neighbours 6 O at 1.97–2.01 Å
P ×8 at 0.4934 0.2617 0.5258; neighbours 4 O at 1.48–1.58 Å
P ×8 at 0.7973 0.9887 0.3023; neighbours 4 O at 1.45–1.60 Å
O ×8 at 0.0396 0.7356 0.4099; neighbours 1 P at 1.50 Å, 1 V at 2.01 Å, 1 Li at 2.18 Å
O ×8 at 0.7342 0.5914 0.8441; neighbours 1 P at 1.45 Å, 1 Li at 1.94 Å
O ×8 at 0.8083 0.5718 0.1798; neighbours 1 P at 1.50 Å, 1 V at 2.01 Å, 1 Li at 2.12 Å
O ×8 at 0.5919 0.3772 0.6613; neighbours 2 P at 1.58–1.60 Å
O ×8 at 0.8642 0.8676 0.4492; neighbours 2 P at 1.58–1.60 Å
O ×8 at 0.4684 0.1164 0.5966; neighbours 1 P at 1.48 Å, 1 V at 1.97 Å
Volume 205.2 Å³ per formula unit, formation energy -2.517 eV/atom

### Li3V4P6O24
Space group P1 (No. 1), 37 atoms in the conventional cell
Cell: a = 6.305 Å, b = 8.178 Å, c = 8.693 Å, α = 91.90 °, β = 107.74 °, γ = 105.29 °
Li ×1 at 0.7768 0.7339 0.3158; neighbours 5 O at 1.89–2.47 Å
Li ×1 at 0.0073 0.5043 0.5034; neighbours 6 O at 2.00–2.28 Å
Li ×1 at 0.2334 0.2668 0.6874; neighbours 4 O at 1.89–2.10 Å
V ×1 at 0.3644 0.9419 0.6206; neighbours 6 O at 1.89–2.08 Å
V ×1 at 0.8683 0.6369 0.9391; neighbours 6 O at 1.84–2.22 Å
V ×1 at 0.1258 0.3638 0.0557; neighbours 6 O at 1.84–2.13 Å
V ×1 at 0.6346 0.0560 0.3764; neighbours 6 O at 1.75–2.06 Å
P ×1 at 0.2517 0.7058 0.2819; neighbours 4 O at 1.51–1.56 Å
P ×1 at 0.8854 0.8673 0.6551; neighbours 4 O at 1.48–1.59 Å
P ×1 at 0.3479 0.6391 0.8487; neighbours 4 O at 1.48–1.58 Å
P ×1 at 0.6490 0.3638 0.1512; neighbours 4 O at 1.47–1.59 Å
P ×1 at 0.1212 0.1382 0.3458; neighbours 4 O at 1.48–1.58 Å
P ×1 at 0.7479 0.2938 0.7136; neighbours 4 O at 1.52–1.57 Å
O ×1 at 0.1041 0.0105 0.6685; neighbours 1 P at 1.53 Å, 1 V at 2.02 Å, 1 Li at 2.02 Å
O ×1 at 0.6769 0.9478 0.5840; neighbours 1 P at 1.59 Å, 2 V at 2.01–2.08 Å
O ×1 at 0.0372 0.7372 0.1535; neighbours 1 P at 1.56 Å, 1 V at 1.87 Å, 1 Li at 2.47 Å
O ×1 at 0.4784 0.8259 0.2695; neighbours 1 P at 1.54 Å, 1 V at 1.93 Å, 1 Li at 2.14 Å
O ×1 at 0.3621 0.8170 0.7987; neighbours 1 P at 1.52 Å, 1 V at 1.89 Å
O ×1 at 0.2312 0.7277 0.4494; neighbours 1 P at 1.51 Å, 1 V at 2.07 Å, 1 Li at 2.16 Å
O ×1 at 0.8797 0.8246 0.8269; neighbours 1 P at 1.55 Å, 1 V at 1.84 Å
O ×1 at 0.8540 0.7135 0.5461; neighbours 1 P at 1.48 Å, 2 Li at 1.94–2.25 Å
O ×1 at 0.1802 0.5977 0.9535; neighbours 1 P at 1.58 Å, 2 V at 2.04–2.13 Å
O ×1 at 0.5910 0.6446 0.9666; neighbours 1 P at 1.55 Å, 1 V at 1.85 Å
O ×1 at 0.2517 0.5200 0.2398; neighbours 1 P at 1.55 Å, 1 V at 1.84 Å
O ×1 at 0.2598 0.5033 0.7085; neighbours 1 P at 1.48 Å, 2 Li at 1.89–2.00 Å
O ×1 at 0.7379 0.4960 0.2930; neighbours 1 P at 1.47 Å, 2 Li at 1.89–2.07 Å
O ×1 at 0.7498 0.4797 0.7562; neighbours 1 P at 1.55 Å, 1 V at 1.84 Å
O ×1 at 0.4049 0.3409 0.0347; neighbours 1 P at 1.52 Å, 1 V at 1.88 Å
O ×1 at 0.8149 0.3935 0.0484; neighbours 1 P at 1.55 Å, 2 V at 2.02–2.22 Å
O ×1 at 0.1618 0.2923 0.4564; neighbours 1 P at 1.48 Å, 2 Li at 1.95–2.28 Å
O ×1 at 0.0998 0.1740 0.1698; neighbours 1 P at 1.54 Å, 1 V at 1.87 Å
O ×1 at 0.7721 0.2704 0.5462; neighbours 1 P at 1.52 Å, 1 V at 2.06 Å, 1 Li at 2.21 Å
O ×1 at 0.6295 0.1828 0.2172; neighbours 1 P at 1.59 Å, 1 V at 1.75 Å
O ×1 at 0.5249 0.1757 0.7268; neighbours 1 P at 1.52 Å, 1 V at 1.96 Å, 1 Li at 2.10 Å
O ×1 at 0.9628 0.2635 0.8448; neighbours 1 P at 1.57 Å, 1 V at 1.84 Å
O ×1 at 0.3244 0.0523 0.4047; neighbours 1 P at 1.58 Å, 2 V at 2.04–2.08 Å
O ×1 at 0.8972 0.9974 0.3420; neighbours 1 P at 1.56 Å, 1 V at 1.94 Å, 1 Li at 2.07 Å
Volume 408.6 Å³ per formula unit, formation energy -2.507 eV/atom

### Li5V3P8O29
Space group P1 (No. 1), 90 atoms in the conventional cell
Cell: a = 9.460 Å, b = 9.609 Å, c = 14.134 Å, α = 86.65 °, β = 85.82 °, γ = 61.11 °
Li: neighbours 4 to 5 O at 1.81–2.48 Å
V: neighbours 6 O at 1.73–2.09 Å
P: neighbours 4 O at 1.46–1.63 Å
O: neighbours 1 to 2 P at 1.46–1.63 Å, 0 to 3 Li at 1.81–2.48 Å, 0 to 1 V at 1.73–2.09 Å
Volume 560.8 Å³ per formula unit, formation energy -2.479 eV/atom

### Li6V3P8O29
Space group P1 (No. 1), 92 atoms in the conventional cell
Cell: a = 9.586 Å, b = 9.595 Å, c = 13.709 Å, α = 88.00 °, β = 87.85 °, γ = 60.60 °
Li: neighbours 4 O at 1.81–2.24 Å
V: neighbours 6 O at 1.75–2.01 Å
P: neighbours 4 O at 1.46–1.60 Å
O: neighbours 1 to 2 P at 1.46–1.60 Å, 0 to 3 Li at 1.81–2.24 Å, 0 to 1 V at 1.75–2.01 Å
Volume 548.8 Å³ per formula unit, formation energy -2.530 eV/atom